Relaxed crystal structure (computed, machine-learned potential, ±0.03 eV per atom)

### SrMgCrO3
Space group I4mm (No. 107), 12 atoms in the conventional cell
Cell: a = 3.852 Å, c = 10.653 Å
Sr ×2 at 0.0000 0.0000 0.3620
Mg ×2 at 0.5000 0.5000 0.1445
Cr ×2 at 0.5000 0.5000 0.5409
O ×4 at 0.0000 0.5000 0.5644
O ×2 at 0.5000 0.5000 0.3255
Volume 79.0 Å³ per formula unit, formation energy -15.15 eV per formula unit